# V2O5 with oxides of the alkali metals (calculated, machine-learned potential, ±0.3 eV)

{"element": "Li", "reaction": "3 Li2O + 5 V2O5 = 2 Li3V5O14", "reaction energy per formula unit formed (eV)": "-0.78", "change in volume (%)": "14.2"}
{"element": "K", "reaction": "3 K2O + 5 V2O5 = 2 K3V5O14", "reaction energy per formula unit formed (eV)": "-7.05", "change in volume (%)": "0.9"}
{"element": "Rb", "reaction": "3 Rb2O + 5 V2O5 = 2 Rb3V5O14", "reaction energy per formula unit formed (eV)": "-7.68", "change in volume (%)": "1.1"}

# WO2 with oxides of the alkali metals (±3 kcal/mol)

| element | reaction | energy per formula unit of product (kcal/mol) |
| --- | --- | --- |
| Na | Na2O + 2 WO2 -> Na2W2O5 | -9 |
| K | K2O + 2 WO2 -> K2W2O5 | -16 |
| Rb | Rb2O + 2 WO2 -> Rb2W2O5 | -4 |

# YF3 with fluorides of the alkali metals (±4 kJ/mol)

Li: reaction LiF + YF3 -> LiYF4; reaction energy per formula unit formed −6 kJ/mol. Na: reaction NaF + YF3 -> NaYF4; reaction energy per formula unit formed −19 kJ/mol. K: reaction KF + YF3 -> KYF4; reaction energy per formula unit formed −26 kJ/mol.

# Ag2O with oxides of the alkali metals (±2 kcal/mol)

| element | reaction | reaction energy per formula unit formed (kcal/mol) |
| --- | --- | --- |
| Na | 3 Na2O + Ag2O = 2 Na3AgO2 | -13 |
| K | 3 K2O + Ag2O = 2 K3AgO2 | -22 |
| Rb | 3 Rb2O + Ag2O = 2 Rb3AgO2 | -26 |